Crystal structures (calculated, ±0.05 eV/atom)

Ca3MgC4O12
Space group R32 (No. 155), 60 atoms in the conventional cell
Cell: a = 9.869 Å, c = 8.467 Å
Ca ×9 at 0.1538 0.3333 0.3333; neighbours 6 O at 2.30–2.34 Å
Mg ×3 at 0.0000 0.0000 0.0000; neighbours 6 O at 2.31 Å
C ×9 at 0.5140 0.0000 0.5000; neighbours 3 O at 1.26–1.29 Å
C ×3 at 0.0000 0.0000 0.5000; neighbours 3 O at 1.27 Å
O ×18 at 0.6442 0.1316 0.4908; neighbours 1 C at 1.29 Å, 1 Mg at 2.31 Å, 1 Ca at 2.34 Å
O ×9 at 0.8710 0.8710 0.5000; neighbours 1 C at 1.27 Å, 2 Ca at 2.30 Å
O ×9 at 0.6141 0.6141 0.5000; neighbours 1 C at 1.26 Å, 2 Ca at 2.31 Å
Volume 238.1 Å³ per formula unit, formation energy -2.387 eV/atom

---

Sc2Fe3Ru
Space group P6_3/mmc (No. 194), 12 atoms in the conventional cell
Cell: a = 4.947 Å, c = 8.363 Å
Sc ×4 at 0.6667 0.3333 0.9366; neighbours 3 Ru at 2.91 Å, 9 Fe at 2.92–2.97 Å, 4 Sc at 3.05–3.12 Å
Fe ×6 at 0.1705 0.3410 0.7500; neighbours 4 Fe at 2.42–2.53 Å, 2 Ru at 2.55 Å, 6 Sc at 2.92–2.97 Å
Ru ×2 at 0.0000 0.0000 0.0000; neighbours 6 Fe at 2.55 Å, 6 Sc at 2.91 Å
Volume 88.6 Å³ per formula unit, formation energy -0.273 eV/atom